Crystal structures (computed, from a machine-learned potential, ±0.05 eV/atom)

### SrEu4Se5
Space group C2/m (No. 12), 20 atoms in the conventional cell
Cell: a = 14.459 Å, b = 4.359 Å, c = 10.677 Å, β = 119.50 °
Sr ×2 at 0.0000 0.0000 0.5000; neighbours 6 Se at 3.09 Å
Eu ×4 at 0.0997 0.5000 0.9002; neighbours 6 Se at 3.07 Å
Eu ×4 at 0.2002 0.0000 0.2994; neighbours 6 Se at 3.07 Å
Se ×4 at 0.7004 0.5000 0.8014; neighbours 5 Eu at 3.07 Å, 1 Sr at 3.09 Å
Se ×4 at 0.8991 0.5000 0.6008; neighbours 4 Eu at 3.07 Å, 2 Sr at 3.10 Å
Se ×2 at 0.0000 0.0000 0.0000; neighbours 6 Eu at 3.08 Å
Volume 292.8 Å³ per formula unit, formation energy −2.367 eV/atom

### EuTm2Se4
Space group Pnma (No. 62), 28 atoms in the conventional cell
Cell: a = 12.344 Å, b = 4.075 Å, c = 14.705 Å
Eu ×4 at 0.7406 0.2500 0.8356; neighbours 8 Se at 3.16–3.38 Å
Tm ×4 at 0.0837 0.2500 0.4013; neighbours 6 Se at 2.76–2.83 Å
Tm ×4 at 0.0634 0.2500 0.8888; neighbours 6 Se at 2.78–2.84 Å
Se ×4 at 0.2945 0.2500 0.3272; neighbours 3 Tm at 2.82 Å, 2 Eu at 3.17 Å
Se ×4 at 0.3704 0.2500 0.0296; neighbours 3 Tm at 2.82 Å, 2 Eu at 3.16 Å
Se ×4 at 0.9737 0.2500 0.7157; neighbours 3 Tm at 2.76–2.78 Å, 2 Eu at 3.38 Å
Se ×4 at 0.0904 0.2500 0.0773; neighbours 3 Tm at 2.79–2.83 Å, 2 Eu at 3.19 Å
Volume 184.9 Å³ per formula unit, formation energy −2.242 eV/atom

### EuY2Se4
Space group Pnma (No. 62), 28 atoms in the conventional cell
Cell: a = 12.403 Å, b = 4.096 Å, c = 14.815 Å
Eu ×4 at 0.2586 0.2500 0.3352; neighbours 8 Se at 3.16–3.40 Å
Y ×4 at 0.9350 0.2500 0.3896; neighbours 6 Se at 2.81–2.86 Å
Y ×4 at 0.9174 0.2500 0.9018; neighbours 6 Se at 2.78–2.86 Å
Se ×4 at 0.7066 0.2500 0.8247; neighbours 3 Y at 2.85 Å, 2 Eu at 3.16 Å
Se ×4 at 0.6323 0.2500 0.5302; neighbours 3 Y at 2.85 Å, 2 Eu at 3.16 Å
Se ×4 at 0.5248 0.2500 0.2842; neighbours 3 Y at 2.78–2.81 Å, 2 Eu at 3.39 Å
Se ×4 at 0.9093 0.2500 0.5787; neighbours 3 Y at 2.82–2.85 Å, 2 Eu at 3.19 Å
Volume 188.2 Å³ per formula unit, formation energy −2.279 eV/atom

### Eu2Zr5Se10
Space group P-1 (No. 2), 17 atoms in the conventional cell
Cell: a = 6.449 Å, b = 8.351 Å, c = 9.905 Å, α = 70.44 °, β = 71.06 °, γ = 67.34 °
Eu ×2 at 0.3870 0.0007 0.7213; neighbours 6 Se at 2.96–3.11 Å
Zr ×1 at 0.0000 0.5000 0.0000; neighbours 6 Se at 2.67–2.70 Å
Zr ×2 at 0.4071 0.4981 0.2047; neighbours 6 Se at 2.67–2.76 Å
Zr ×2 at 0.7996 0.4959 0.4032; neighbours 6 Se at 2.68–2.75 Å
Se ×2 at 0.5808 0.7141 0.9620; neighbours 3 Zr at 2.67–2.76 Å, 1 Eu at 2.96 Å
Se ×2 at 0.1697 0.7218 0.7561; neighbours 3 Zr at 2.70 Å, 1 Eu at 3.03 Å
Se ×2 at 0.7742 0.7266 0.5543; neighbours 3 Zr at 2.73 Å, 2 Eu at 3.09 Å
Se ×2 at 0.3766 0.7204 0.3565; neighbours 3 Zr at 2.67–2.73 Å, 1 Eu at 3.02 Å
Se ×2 at 0.9905 0.7105 0.1556; neighbours 3 Zr at 2.67–2.75 Å, 1 Eu at 2.96 Å
Volume 452.0 Å³ per formula unit, formation energy −1.707 eV/atom

### EuSi6
Space group Cmcm (No. 63), 28 atoms in the conventional cell
Cell: a = 4.442 Å, b = 10.183 Å, c = 11.539 Å
Eu ×4 at 0.5000 0.2721 0.2500; neighbours 18 Si at 3.13–3.49 Å, 2 Eu at 4.44 Å
Si ×8 at 0.5000 0.2475 0.9615; neighbours 4 Si at 2.36–2.39 Å, 3 Eu at 3.31–3.34 Å
Si ×8 at 0.0000 0.0566 0.1477; neighbours 4 Si at 2.36–2.42 Å, 3 Eu at 3.13–3.34 Å
Si ×8 at 0.5000 0.0237 0.8980; neighbours 4 Si at 2.39–2.42 Å, 3 Eu at 3.46–3.49 Å
Volume 130.5 Å³ per formula unit, formation energy −0.100 eV/atom

### EuSi2
Space group P6/mmm (No. 191), 3 atoms in the conventional cell
Cell: a = 4.049 Å, c = 4.349 Å
Eu ×1 at 0.0000 0.0000 0.0000; neighbours 12 Si at 3.19 Å, 8 Eu at 4.05–4.35 Å
Si ×2 at 0.6667 0.3333 0.5000; neighbours 3 Si at 2.34 Å, 6 Eu at 3.19 Å
Volume 61.7 Å³ per formula unit, formation energy −0.448 eV/atom

### Eu5Si3
Space group I4/mcm (No. 140), 32 atoms in the conventional cell
Cell: a = 7.885 Å, c = 15.077 Å
Eu ×16 at 0.6791 0.1791 0.3563; neighbours 5 Si at 3.19–3.31 Å, 11 Eu at 3.57–4.33 Å
Eu ×4 at 0.0000 0.0000 0.5000; neighbours 6 Si at 3.20–3.77 Å, 8 Eu at 3.62 Å
Si ×8 at 0.8914 0.3914 0.5000; neighbours 1 Si at 2.42 Å, 8 Eu at 3.19–3.21 Å
Si ×4 at 0.0000 0.0000 0.2500; neighbours 10 Eu at 3.31–3.77 Å
Volume 234.3 Å³ per formula unit, formation energy −0.500 eV/atom

### SrEuSi4
Space group I-4m2 (No. 119), 12 atoms in the conventional cell
Cell: a = 4.344 Å, c = 13.707 Å
Sr ×2 at 0.5000 0.5000 0.5000; neighbours 12 Si at 3.15–3.29 Å, 4 Eu at 4.06 Å, 4 Sr at 4.34 Å
Eu ×2 at 0.5000 0.0000 0.2500; neighbours 12 Si at 3.14–3.28 Å, 4 Sr at 4.06 Å, 4 Eu at 4.34 Å
Si ×4 at 0.0000 0.5000 0.1665; neighbours 3 Si at 2.29–2.44 Å, 2 Sr at 3.15 Å, 4 Eu at 3.28 Å
Si ×4 at 0.5000 0.5000 0.0850; neighbours 3 Si at 2.33–2.44 Å, 2 Eu at 3.14 Å, 4 Sr at 3.29 Å
Volume 129.3 Å³ per formula unit, formation energy −0.420 eV/atom